# Relaxed crystal structures (computed, from a machine-learned potential, ±0.7 kcal/mol per atom)

K3SbO4
Space group P2/c (No. 13), 16 atoms in the conventional cell
Cell: a = 6.508 Å, b = 7.300 Å, c = 5.628 Å, β = 108.51 °
K ×2 at 0.5000 0.3853 0.2500
K ×2 at 0.0000 0.3904 0.7500
K ×2 at 0.5000 0.1047 0.7500
Sb ×2 at 0.0000 0.1143 0.2500
O ×4 at 0.1674 0.9123 0.4931
O ×4 at 0.7909 0.2967 0.0691
Volume 126.8 Å³ per formula unit, formation energy -328 kcal/mol

KSbO3
Space group Pn-3 (No. 201), 60 atoms in the conventional cell, origin choice 2
Cell: a = 9.545 Å
K ×4 at 0.5000 0.5000 0.5000
K ×8 at 0.9029 0.9029 0.9029
Sb ×12 at 0.0922 0.2500 0.7500
O ×24 at 0.5405 0.2533 0.9059
O ×12 at 0.6119 0.2500 0.2500
Volume 72.5 Å³ per formula unit, formation energy -216 kcal/mol

KSb3O5
Space group P2_1/c (No. 14), 36 atoms in the conventional cell
Cell: a = 6.897 Å, b = 13.786 Å, c = 7.811 Å, β = 119.36 °
K ×4 at 0.5468 0.2437 0.9548
Sb ×4 at 0.9639 0.6012 0.6344
Sb ×4 at 0.5115 0.0120 0.2149
Sb ×4 at 0.9908 0.6410 0.0798
O ×4 at 0.3186 0.1303 0.1115
O ×4 at 0.1695 0.1533 0.7115
O ×4 at 0.7576 0.0936 0.4429
O ×4 at 0.6954 0.4591 0.5913
O ×4 at 0.8865 0.2731 0.3605
Volume 161.8 Å³ per formula unit, formation energy -333 kcal/mol

KSb5O13
Space group Cmcm (No. 63), 76 atoms in the conventional cell
Cell: a = 6.557 Å, b = 8.886 Å, c = 16.730 Å
K ×4 at 0.5000 0.6288 0.7500
Sb ×4 at 0.0000 0.0000 0.0000
Sb ×8 at 0.5000 0.2684 0.6384
Sb ×8 at 0.5000 0.8856 0.9227
O ×16 at 0.2962 0.7723 0.8680
O ×8 at 0.3108 0.0000 0.0000
O ×8 at 0.5000 0.0537 0.6498
O ×8 at 0.5000 0.4850 0.8871
O ×4 at 0.5000 0.3158 0.7500
O ×8 at 0.5000 0.7259 0.4899
Volume 243.7 Å³ per formula unit, formation energy -728 kcal/mol

K4Sb2O5
Space group Pnma (No. 62), 44 atoms in the conventional cell
Cell: a = 17.962 Å, b = 6.329 Å, c = 7.834 Å
K ×4 at 0.3475 0.2500 0.6244
K ×4 at 0.4857 0.7500 0.6244
K ×4 at 0.1502 0.7500 0.6256
K ×4 at 0.0119 0.2500 0.6256
Sb ×4 at 0.6682 0.2500 0.6218
Sb ×4 at 0.8316 0.7500 0.6284
O ×4 at 0.3024 0.7500 0.6249
O ×8 at 0.5986 0.4778 0.6245
O ×8 at 0.9013 0.5224 0.6255
Volume 222.6 Å³ per formula unit, formation energy -441 kcal/mol

K2Sb4O11
Space group C2/m (No. 12), 68 atoms in the conventional cell
Cell: a = 19.318 Å, b = 7.516 Å, c = 7.142 Å, β = 94.52 °
K ×4 at 0.2403 0.0000 0.0025
K ×4 at 0.0113 0.0000 0.2615
Sb ×4 at 0.0722 0.5000 0.0962
Sb ×4 at 0.0755 0.5000 0.6161
Sb ×8 at 0.1746 0.7580 0.4334
O ×8 at 0.1301 0.3034 0.1867
O ×8 at 0.2651 0.2888 0.3328
O ×8 at 0.4128 0.2557 0.4336
O ×4 at 0.0000 0.6719 0.0000
O ×4 at 0.1615 0.0000 0.3516
O ×4 at 0.3814 0.0000 0.1353
O ×4 at 0.3333 0.0000 0.4941
O ×4 at 0.0237 0.5000 0.3441
Volume 258.4 Å³ per formula unit, formation energy -686 kcal/mol

K3SbO3
Space group P2_13 (No. 198), 28 atoms in the conventional cell
Cell: a = 8.290 Å
K ×4 at 0.5263 0.5263 0.5263
K ×4 at 0.7146 0.2146 0.2854
K ×4 at 0.7101 0.7899 0.2101
Sb ×4 at 0.9846 0.5154 0.4846
O ×12 at 0.9941 0.2868 0.4384
Volume 142.4 Å³ per formula unit, formation energy -279 kcal/mol

K2Si4SbO11
Space group P2_1/c (No. 14), 72 atoms in the conventional cell
Cell: a = 6.374 Å, b = 10.723 Å, c = 15.315 Å, β = 101.24 °
K ×4 at 0.7175 0.5153 0.4263
K ×4 at 0.7107 0.8917 0.4141
Si ×4 at 0.4728 0.2962 0.7907
Si ×4 at 0.1555 0.0881 0.8182
Si ×4 at 0.9108 0.2800 0.9135
Si ×4 at 0.1553 0.4868 0.8471
Sb ×4 at 0.7278 0.2891 0.5996
O ×4 at 0.2911 0.4031 0.7903
O ×4 at 0.6725 0.3292 0.8705
O ×4 at 0.5323 0.2972 0.6947
O ×4 at 0.3731 0.1610 0.8093
O ×4 at 0.1928 0.9777 0.8891
O ×4 at 0.0579 0.0389 0.7180
O ×4 at 0.9753 0.1818 0.8427
O ×4 at 0.9393 0.2192 0.0104
O ×4 at 0.0667 0.4012 0.9199
O ×4 at 0.2953 0.5952 0.9005
O ×4 at 0.5099 0.6889 0.4883
Volume 256.7 Å³ per formula unit, formation energy -1113 kcal/mol